# Crystal structures (calculated, machine-learned potential, ±0.03 eV per atom)

### MgCoNi2O7
Space group P1 (No. 1), 88 atoms in the conventional cell
Cell: a = 6.870 Å, b = 10.414 Å, c = 12.776 Å, α = 90.42 °, β = 90.32 °, γ = 109.06 °
Mg: neighbours 6 to 7 O at 2.00–2.59 Å
Co: neighbours 6 O at 1.74–1.96 Å
Ni: neighbours 5 to 6 O at 1.76–2.01 Å
O: neighbours 0 to 1 O at 1.41 Å, 1 to 2 Ni at 1.76–2.01 Å, 0 to 2 Mg at 2.00–2.59 Å, 0 to 2 Co at 1.74–1.96 Å
Volume 108.0 Å³ per formula unit, formation energy −11.88 eV per formula unit

### Mg6CoNiO8
Space group P4/mmm (No. 123), 16 atoms in the conventional cell
Cell: a = 4.188 Å, c = 8.382 Å
Mg ×1 at 0.0000 0.0000 0.0000; neighbours 6 O at 2.09 Å
Mg ×1 at 0.0000 0.0000 0.5000; neighbours 6 O at 2.09 Å
Mg ×4 at 0.0000 0.5000 0.7487; neighbours 6 O at 2.08–2.11 Å
Co ×1 at 0.5000 0.5000 0.0000; neighbours 6 O at 2.09–2.12 Å
Ni ×1 at 0.5000 0.5000 0.5000; neighbours 6 O at 2.07–2.09 Å
O ×2 at 0.5000 0.5000 0.7474; neighbours 1 Ni at 2.07 Å, 4 Mg at 2.09 Å, 1 Co at 2.12 Å
O ×2 at 0.0000 0.0000 0.7500; neighbours 6 Mg at 2.09 Å
O ×2 at 0.0000 0.5000 0.0000; neighbours 2 Co at 2.09 Å, 4 Mg at 2.09 Å
O ×2 at 0.0000 0.5000 0.5000; neighbours 4 Mg at 2.08 Å, 2 Ni at 2.09 Å
Volume 147.0 Å³ per formula unit, formation energy −42.55 eV per formula unit
Same arrangement of atoms: LiMg6GaO8, Mg6MnCrO8, SrMg6TiO8, Mg6NiMnO8

### MgCo2NiO6
Space group Cm (No. 8), 20 atoms in the conventional cell
Cell: a = 12.232 Å, b = 2.830 Å, c = 5.691 Å, β = 104.70 °
Mg ×2 at 0.4922 0.5000 0.4931; neighbours 6 O at 2.02–2.10 Å
Co ×2 at 0.9975 0.0000 0.9949; neighbours 6 O at 1.86–1.94 Å
Co ×2 at 0.3245 0.0000 0.6804; neighbours 6 O at 1.87–1.92 Å
Ni ×2 at 0.1685 0.5000 0.3215; neighbours 6 O at 1.85–1.90 Å
O ×2 at 0.0094 0.5000 0.2329; neighbours 1 Ni at 1.88 Å, 2 Co at 1.94 Å, 2 Mg at 2.10 Å
O ×2 at 0.1648 0.0000 0.5431; neighbours 2 Ni at 1.90 Å, 1 Co at 1.91 Å, 1 Mg at 2.06 Å
O ×2 at 0.3401 0.5000 0.9012; neighbours 3 Co at 1.86 Å
O ×2 at 0.1588 0.0000 0.1024; neighbours 2 Ni at 1.87 Å, 1 Co at 1.91 Å
O ×2 at 0.3231 0.5000 0.4523; neighbours 1 Ni at 1.85 Å, 2 Co at 1.92 Å, 1 Mg at 2.02 Å
O ×2 at 0.4856 0.0000 0.7594; neighbours 3 Co at 1.91–1.93 Å, 2 Mg at 2.09 Å
Volume 95.3 Å³ per formula unit, formation energy −14.52 eV per formula unit

### MgCoNi4O8
Space group P-1 (No. 2), 14 atoms in the conventional cell
Cell: a = 5.625 Å, b = 5.683 Å, c = 5.772 Å, α = 118.92 °, β = 91.22 °, γ = 118.73 °
Mg ×1 at 0.0000 0.5000 0.5000; neighbours 6 O at 2.07–2.18 Å
Co ×1 at 0.5000 0.5000 0.0000; neighbours 6 O at 1.93–1.95 Å
Ni ×1 at 0.5000 0.0000 0.0000; neighbours 6 O at 1.87–2.06 Å
Ni ×1 at 0.0000 0.0000 0.0000; neighbours 6 O at 2.00–2.06 Å
Ni ×1 at 0.5000 0.0000 0.5000; neighbours 6 O at 2.02–2.07 Å
Ni ×1 at 0.0000 0.5000 0.0000; neighbours 6 O at 1.86 Å
O ×2 at 0.7554 0.4997 0.7765; neighbours 3 Ni at 1.86–2.07 Å, 1 Co at 1.95 Å, 1 Mg at 2.13 Å
O ×2 at 0.7612 0.4992 0.2210; neighbours 2 Ni at 1.87–2.06 Å, 1 Co at 1.93 Å, 1 Mg at 2.07 Å
O ×2 at 0.7539 0.0473 0.7950; neighbours 4 Ni at 1.87–2.02 Å
O ×2 at 0.2794 0.0273 0.7801; neighbours 3 Ni at 1.87–2.05 Å, 1 Co at 1.95 Å, 1 Mg at 2.18 Å
Volume 133.7 Å³ per formula unit, formation energy −19.09 eV per formula unit

### Mg14CoNiO16
Space group Pmmm (No. 47), 32 atoms in the conventional cell
Cell: a = 4.186 Å, b = 8.374 Å, c = 8.375 Å
Mg ×1 at 0.5000 0.5000 0.0000; neighbours 6 O at 2.07–2.10 Å
Mg ×1 at 0.5000 0.5000 0.5000; neighbours 6 O at 2.09 Å
Mg ×2 at 0.0000 0.0000 0.2512; neighbours 6 O at 2.08–2.10 Å
Mg ×2 at 0.0000 0.5000 0.2501; neighbours 6 O at 2.09 Å
Mg ×2 at 0.0000 0.2500 0.0000; neighbours 6 O at 2.09 Å
Mg ×2 at 0.0000 0.2489 0.5000; neighbours 6 O at 2.08–2.10 Å
Mg ×4 at 0.5000 0.2493 0.2505; neighbours 6 O at 2.09 Å
Co ×1 at 0.5000 0.0000 0.0000; neighbours 6 O at 2.09–2.12 Å
Ni ×1 at 0.5000 0.0000 0.5000; neighbours 6 O at 2.08–2.10 Å
O ×2 at 0.5000 0.2526 0.0000; neighbours 5 Mg at 2.07–2.10 Å, 1 Co at 2.12 Å
O ×2 at 0.5000 0.2508 0.5000; neighbours 5 Mg at 2.09 Å, 1 Ni at 2.10 Å
O ×4 at 0.0000 0.2493 0.2500; neighbours 6 Mg at 2.09 Å
O ×1 at 0.0000 0.0000 0.0000; neighbours 2 Co at 2.09 Å, 4 Mg at 2.09 Å
O ×1 at 0.0000 0.0000 0.5000; neighbours 4 Mg at 2.08 Å, 2 Ni at 2.09 Å
O ×1 at 0.0000 0.5000 0.0000; neighbours 6 Mg at 2.09 Å
O ×1 at 0.0000 0.5000 0.5000; neighbours 6 Mg at 2.09 Å
O ×2 at 0.5000 0.0000 0.2521; neighbours 1 Ni at 2.08 Å, 4 Mg at 2.09 Å, 1 Co at 2.11 Å
O ×2 at 0.5000 0.5000 0.2504; neighbours 6 Mg at 2.09 Å
Volume 293.6 Å³ per formula unit, formation energy −92.63 eV per formula unit

### MgCo4Ni2O8
Space group C2/m (No. 12), 30 atoms in the conventional cell
Cell: a = 9.873 Å, b = 5.679 Å, c = 6.063 Å, β = 122.23 °
Mg ×2 at 0.0000 0.0000 0.5000; neighbours 6 O at 2.04–2.06 Å
Co ×4 at 0.8614 0.0000 0.0368; neighbours 4 O at 1.84–2.20 Å
Co ×4 at 0.7500 0.2500 0.5000; neighbours 6 O at 1.86–1.98 Å
Ni ×2 at 0.0000 0.5000 0.0000; neighbours 6 O at 2.10–2.16 Å
Ni ×2 at 0.0000 0.5000 0.5000; neighbours 6 O at 1.93–2.07 Å
O ×8 at 0.0163 0.7511 0.2670; neighbours 2 Co at 1.96–2.00 Å, 1 Mg at 2.06 Å, 2 Ni at 2.07–2.10 Å
O ×4 at 0.7556 0.0000 0.2772; neighbours 3 Co at 1.98–2.20 Å, 1 Mg at 2.04 Å, 1 Ni at 2.16 Å
O ×4 at 0.2303 0.5000 0.6796; neighbours 3 Co at 1.84–1.86 Å, 1 Ni at 1.93 Å
Volume 143.8 Å³ per formula unit, formation energy −20.69 eV per formula unit

### MgCo4Ni2O12
Space group P1 (No. 1), 19 atoms in the conventional cell
Cell: a = 4.824 Å, b = 4.824 Å, c = 9.320 Å, α = 80.24 °, β = 84.84 °, γ = 60.01 °
Mg ×1 at 0.6748 0.0780 0.7530; neighbours 6 O at 2.10–2.12 Å
Co ×1 at 0.3371 0.3289 0.0165; neighbours 6 O at 1.84–1.94 Å
Co ×1 at 0.3450 0.8294 0.4886; neighbours 6 O at 1.85–1.91 Å
Co ×1 at 0.6786 0.1681 0.4723; neighbours 6 O at 1.85–1.90 Å
Co ×1 at 0.6728 0.6580 0.0165; neighbours 6 O at 1.84–1.94 Å
Ni ×1 at 0.0077 0.9945 0.0133; neighbours 6 O at 1.86–1.92 Å
Ni ×1 at 0.0117 0.4950 0.4917; neighbours 6 O at 1.86–1.89 Å
O ×1 at 0.0239 0.8517 0.3846; neighbours 2 Co at 1.85 Å, 1 Ni at 1.86 Å
O ×1 at 0.9976 0.7059 0.9049; neighbours 1 Ni at 1.88 Å, 2 Co at 1.89–1.94 Å, 1 Mg at 2.10 Å
O ×1 at 0.0041 0.2947 0.1157; neighbours 2 Co at 1.84 Å, 1 Ni at 1.86 Å
O ×1 at 0.3379 0.6282 0.1155; neighbours 2 Co at 1.84 Å, 1 Ni at 1.86 Å
O ×1 at 0.9955 0.1292 0.5941; neighbours 1 Ni at 1.89 Å, 2 Co at 1.90 Å, 1 Mg at 2.12 Å
O ×1 at 0.3582 0.4474 0.5942; neighbours 1 Ni at 1.89 Å, 2 Co at 1.90 Å, 1 Mg at 2.12 Å
O ×1 at 0.3350 0.1967 0.3843; neighbours 2 Co at 1.85 Å, 1 Ni at 1.86 Å
O ×1 at 0.3494 0.0291 0.9055; neighbours 2 Co at 1.89 Å, 1 Ni at 1.92 Å, 1 Mg at 2.10 Å
O ×1 at 0.6743 0.3527 0.9050; neighbours 1 Ni at 1.87 Å, 2 Co at 1.89–1.94 Å, 1 Mg at 2.10 Å
O ×1 at 0.6723 0.9619 0.1160; neighbours 2 Co at 1.86 Å, 1 Ni at 1.87 Å
O ×1 at 0.6772 0.8100 0.5942; neighbours 1 Ni at 1.89 Å, 2 Co at 1.90 Å, 1 Mg at 2.12 Å
O ×1 at 0.6802 0.5406 0.3843; neighbours 2 Co at 1.85 Å, 1 Ni at 1.86 Å
Volume 185.1 Å³ per formula unit, formation energy −23.05 eV per formula unit

### MgCo3NiO8
Space group R-3m (No. 166), 39 atoms in the conventional cell
Cell: a = 5.675 Å, c = 13.447 Å
Mg ×3 at 0.6667 0.3333 0.3333; neighbours 6 O at 2.07 Å
Co ×9 at 0.3333 0.1667 0.6667; neighbours 6 O at 1.88 Å
Ni ×3 at 0.6667 0.3333 0.8333; neighbours 6 O at 1.91 Å
O ×18 at 0.8177 0.1823 0.9224; neighbours 2 Co at 1.88 Å, 1 Ni at 1.91 Å, 1 Mg at 2.07 Å
O ×6 at 0.6667 0.3333 0.5982; neighbours 3 Co at 1.88 Å
Volume 125.0 Å³ per formula unit, formation energy −17.35 eV per formula unit
Same arrangement of atoms: LiTi3VO8, MgCo3CrO8, MgMn3CrO8, MgNiMn3O8